# Relaxed crystal structures (calculated, ±0.03 eV per atom)

### Ba2AlFe3O7
Space group P1 (No. 1), 13 atoms in the conventional cell
Cell: a = 3.706 Å, b = 4.558 Å, c = 10.751 Å, α = 83.77 °, β = 88.52 °, γ = 88.42 °
Ba ×1 at 0.4825 0.4564 0.1876; neighbours 10 O at 2.66–3.54 Å
Ba ×1 at 0.5069 0.5519 0.8223; neighbours 10 O at 2.68–3.61 Å
Al ×1 at 0.6391 0.4979 0.4986; neighbours 4 O at 1.74–1.81 Å
Fe ×1 at 0.9895 0.9197 0.3657; neighbours 5 O at 1.86–2.17 Å
Fe ×1 at 0.0294 0.0652 0.6463; neighbours 4 O at 1.93–2.10 Å
Fe ×1 at 0.9957 0.0345 0.0064; neighbours 3 O at 1.88–1.94 Å
O ×1 at 0.9936 0.4604 0.0040; neighbours 1 Fe at 1.94 Å, 4 Ba at 2.68–2.71 Å
O ×1 at 0.4841 0.7763 0.3801; neighbours 1 Al at 1.79 Å, 2 Fe at 1.93–2.00 Å, 2 Ba at 2.66–3.54 Å
O ×1 at 0.5039 0.2430 0.6224; neighbours 1 Al at 1.74 Å, 2 Fe at 1.96–2.10 Å, 2 Ba at 2.69–3.61 Å
O ×1 at 0.9290 0.3157 0.3912; neighbours 1 Al at 1.81 Å, 1 Fe at 1.86 Å, 2 Ba at 2.79–2.99 Å
O ×1 at 0.9565 0.7246 0.5593; neighbours 1 Al at 1.77 Å, 2 Fe at 1.93–2.17 Å, 2 Ba at 3.28–3.54 Å
O ×1 at 0.9960 0.9360 0.1838; neighbours 2 Fe at 1.91–1.95 Å, 4 Ba at 2.79–3.02 Å
O ×1 at 0.9936 0.0185 0.8323; neighbours 2 Fe at 1.88–1.99 Å, 4 Ba at 2.82–3.12 Å
Volume 180.4 Å³ per formula unit, formation energy −29.77 eV per formula unit

### DyGaSe3
Space group P2_1/c (No. 14), 20 atoms in the conventional cell
Cell: a = 3.952 Å, b = 7.704 Å, c = 16.260 Å, β = 95.85 °
Dy ×4 at 0.7099 0.2499 0.4573; neighbours 7 Se at 2.81–3.00 Å
Ga ×4 at 0.8724 0.6948 0.8117; neighbours 4 Se at 2.43–2.47 Å
Se ×4 at 0.8142 0.9901 0.5919; neighbours 1 Ga at 2.47 Å, 3 Dy at 2.81–2.96 Å
Se ×4 at 0.3372 0.7507 0.2279; neighbours 2 Ga at 2.43 Å, 1 Dy at 3.00 Å
Se ×4 at 0.7507 0.6194 0.4291; neighbours 1 Ga at 2.47 Å, 3 Dy at 2.86–2.90 Å
Volume 123.1 Å³ per formula unit, formation energy −6.60 eV per formula unit

---

# Relaxed crystal structures (±1.2 kcal/mol per atom)

LiNi9O13
Space group P1 (No. 1), 23 atoms in the conventional cell
Cell: a = 2.958 Å, b = 5.165 Å, c = 14.250 Å, α = 83.27 °, β = 89.27 °, γ = 88.29 °
Li ×1 at 0.9994 0.5039 0.4999; neighbours 6 O at 2.02–2.29 Å
Ni ×1 at 0.4998 0.0051 0.4992; neighbours 6 O at 2.05–2.10 Å
Ni ×1 at 0.4416 0.2446 0.0431; neighbours 5 O at 1.88–2.10 Å
Ni ×1 at 0.5006 0.7644 0.9555; neighbours 5 O at 1.88–2.10 Å
Ni ×1 at 0.5111 0.3997 0.3298; neighbours 6 O at 1.95–2.16 Å
Ni ×1 at 0.4761 0.6103 0.6690; neighbours 6 O at 1.94–2.19 Å
Ni ×1 at 0.0059 0.7578 0.1358; neighbours 6 O at 1.93–2.20 Å
Ni ×1 at 0.9424 0.2511 0.8627; neighbours 6 O at 1.93–2.20 Å
Ni ×1 at 0.0031 0.8785 0.3368; neighbours 6 O at 1.84–2.06 Å
Ni ×1 at 0.9862 0.1319 0.6616; neighbours 6 O at 1.84–2.07 Å
O ×1 at 0.9708 0.0046 0.9992; neighbours 6 Ni at 2.04–2.20 Å
O ×1 at 0.0095 0.6008 0.2670; neighbours 4 Ni at 1.84–1.97 Å
O ×1 at 0.9750 0.4090 0.7317; neighbours 4 Ni at 1.84–1.98 Å
O ×1 at 0.5282 0.5736 0.0838; neighbours 4 Ni at 1.88–1.97 Å
O ×1 at 0.4188 0.4350 0.9149; neighbours 4 Ni at 1.88–1.98 Å
O ×1 at 0.4859 0.0053 0.1648; neighbours 1 O at 1.44 Å, 3 Ni at 2.01–2.04 Å
O ×1 at 0.4612 0.0039 0.8336; neighbours 1 O at 1.44 Å, 3 Ni at 2.01–2.04 Å
O ×1 at 0.4700 0.0615 0.2615; neighbours 1 O at 1.44 Å, 3 Ni at 1.94–2.10 Å
O ×1 at 0.4654 0.9487 0.7368; neighbours 1 O at 1.44 Å, 3 Ni at 1.94–2.09 Å
O ×1 at 0.5372 0.7085 0.4153; neighbours 4 Ni at 1.93–2.12 Å, 2 Li at 2.02–2.20 Å
O ×1 at 0.5128 0.3033 0.5830; neighbours 4 Ni at 1.93–2.11 Å, 2 Li at 2.08–2.11 Å
O ×1 at 0.0015 0.1702 0.4078; neighbours 5 Ni at 1.91–2.16 Å, 1 Li at 2.29 Å
O ×1 at 0.9974 0.8406 0.5906; neighbours 5 Ni at 1.91–2.19 Å, 1 Li at 2.29 Å
Volume 216.1 Å³ per formula unit, formation energy -560 kcal/mol

NiZn3
Space group P6_3/mmc (No. 194), 8 atoms in the conventional cell
Cell: a = 5.290 Å, c = 4.266 Å
Zn ×6 at 0.1708 0.3416 0.2500; neighbours 8 Zn at 2.58–2.71 Å, 4 Ni at 2.60–2.65 Å
Ni ×2 at 0.6667 0.3333 0.2500; neighbours 12 Zn at 2.60–2.65 Å
Volume 51.7 Å³ per formula unit, formation energy -17 kcal/mol

Na2Ca5Hf3S12O48
Space group P1 (No. 1), 210 atoms in the conventional cell
Cell: a = 8.853 Å, b = 15.093 Å, c = 23.592 Å, α = 90.16 °, β = 90.08 °, γ = 90.43 °
Na: neighbours 5 to 7 O at 2.24–2.96 Å
Ca: neighbours 6 to 7 O at 2.23–3.08 Å
Hf: neighbours 6 O at 1.99–2.14 Å
S: neighbours 4 O at 1.43–1.53 Å
O: neighbours 1 S at 1.43–1.53 Å, 0 to 2 Ca at 2.23–3.08 Å, 0 to 1 Hf at 1.99–2.14 Å, 0 to 1 Na at 2.24–2.96 Å
Volume 1050.8 Å³ per formula unit, formation energy -3697 kcal/mol